Mixtures of solids and their lowest-energy products at 0 K (computed)

YCl3 + NaCl → NaYCl4
Formation energies (eV): YCl3 -10.55; NaCl -4.28; NaYCl4 -14.93.
ΔE = 1×(-14.93) − 1×(-10.55) − 1×(-4.28) = -0.10 ± 0.04 eV

ZnBr2 + Be → Zn + BeBr2
Formation energies (eV): ZnBr2 -3.32; Be 0.00; Zn 0.00; BeBr2 -3.67.
ΔE = 1×(0.00) + 1×(-3.67) − 1×(-3.32) − 1×(0.00) = -0.35 ± 0.08 eV

CCl4 + FeCl2 → CCl3 + FeCl3
Formation energies (eV): CCl4 -1.47; FeCl2 -3.58; CCl3 -1.15; FeCl3 -4.24.
ΔE = 1×(-1.15) + 1×(-4.24) − 1×(-1.47) − 1×(-3.58) = -0.34 ± 0.06 eV

AlI3 + NdI3: no products of lower energy found

---

5 YCl3 + 5 RbCl ⟶ Rb3YCl6 + 2 RbY2Cl7   -2.20 ± 0.2 eV
3 Al2O3 + 6 Ce ⟶ 2 CeAl2 + Ce2O3 + 2 CeAlO3   -7.13 ± 0.4 eV
PmI3 + TlI: no products of lower energy found
In2S3 + Tl ⟶ InS + TlInS2   -0.20 ± 0.2 eV
KF + Cr: no products of lower energy found
ReS2 + 2 Mn ⟶ Re + 2 MnS   -2.69 ± 0.17 eV

---

Median bond lengths in relaxed crystals

bond  neighbours  average length, median (Å)  average length, middle 80% (Å)  crystals  example
Y–Cl  6           2.61                        2.59–2.63                       57        Ba2Y5Cl19
Y–Cl  7           2.72                        2.70–2.75                       11        Ba2YCl7

---

Crystal structures of Ba3Y2Cl12 (±3 kcal/mol)

a) C2/c, 521.6 Å³ per formula unit, relative energy 11.5 kcal/mol; a = 10.330 Å, b = 14.762 Å, c = 14.459 Å, β = 108.9 °
   Ba: 8 Cl at 3.05–3.29 Å
   Y: 7 Cl at 2.62–2.88 Å
   Cl: 1 to 2 Y at 2.62–2.88 Å, 2 Ba at 3.05–3.29 Å

b) P2_1/c, 502.2 Å³ per formula unit, relative energy 4.0 kcal/mol; a = 10.542 Å, b = 12.764 Å, c = 16.802 Å, β = 117.3 °
   Ba: 9 Cl at 3.07–3.57 Å
   Y: 6 to 7 Cl at 2.57–2.86 Å
   Cl: 1 to 2 Y at 2.57–2.86 Å, 1 to 3 Ba at 3.07–3.57 Å

c) P2_1/c, 475.7 Å³ per formula unit, relative energy 0.0 kcal/mol; a = 12.402 Å, b = 12.350 Å, c = 17.549 Å, β = 134.9 °
   Ba: 9 to 10 Cl at 3.01–4.06 Å
   Y: 6 to 7 Cl at 2.56–3.08 Å
   Cl: 0 to 2 Y at 2.56–3.08 Å, 1 to 3 Ba at 3.01–4.06 Å

---

Relaxed crystal structure (±0.03 eV/atom)

YClO2
Space group P2_1/m (No. 11), 8 atoms in the conventional cell
Cell: a = 6.103 Å, b = 3.548 Å, c = 6.333 Å, β = 109.09 °
Y ×2 at 0.3111 0.2500 0.1706; neighbours 6 O at 2.27–2.40 Å, 3 Cl at 2.74–2.85 Å
Cl ×2 at 0.2540 0.7500 0.4779; neighbours 3 Y at 2.74–2.85 Å
O ×2 at 0.0863 0.7500 0.9458; neighbours 3 Y at 2.29–2.40 Å
O ×2 at 0.5573 0.7500 0.1257; neighbours 3 Y at 2.27–2.40 Å
Volume 64.8 Å³ per formula unit, formation energy -2.000 eV/atom

---

Mixtures of solids and their lowest-energy products at 0 K

2 YCl3 + 2 Tb → Tb2Cl3 + Y2Cl3   -6 ± 5 kcal/mol
TlI + CeI3: no products of lower energy found
TmN + PmN: no products of lower energy found
2 ScBr3 + 3 Sr → 2 Sc + 3 SrBr2   -169 ± 5 kcal/mol
ScCl3 + CCl4: no products of lower energy found
YBr3 + Pb: no products of lower energy found

---

YCl3 + Sn: no products of lower energy found
La2Te3 + HgTe = Hg + 2 LaTe2   -7 ± 30 kJ/mol
CaCl2 + WCl6: no products of lower energy found
PBr5 + AsBr3: no products of lower energy found
4 NbI5 + 5 Hf = 4 Nb + 5 HfI4   -1374 ± 60 kJ/mol
TaF5 + Sn: no products of lower energy found

---

Isostructural R3YCl6, R = K, Rb and Cs, Fm-3m (No. 225) (±0.03 eV per atom)

| compound | a (Å) | formation energy from the elements (eV per formula unit) |
| --- | --- | --- |
| K3YCl6 | 10.985 | -23.73 |
| Rb3YCl6 | 11.241 | -24.05 |
| Cs3YCl6 | 11.586 | -24.56 |